Relaxed crystal structures (computed, ±0.05 eV/atom)

Mg3Si4
Space group Cm (No. 8), 28 atoms in the conventional cell
Cell: a = 16.792 Å, b = 3.637 Å, c = 9.783 Å, β = 116.02 °
Mg ×2 at 0.0517 0.0000 0.6649
Mg ×2 at 0.2081 0.5000 0.9308
Mg ×2 at 0.7893 0.5000 0.7518
Mg ×2 at 0.1752 0.0000 0.4147
Mg ×2 at 0.9917 0.5000 0.3603
Mg ×2 at 0.9282 0.0000 0.0289
Si ×2 at 0.1546 0.5000 0.6081
Si ×2 at 0.0725 0.5000 0.1625
Si ×2 at 0.8017 0.5000 0.2971
Si ×2 at 0.8865 0.5000 0.5678
Si ×2 at 0.9151 0.0000 0.7462
Si ×2 at 0.1488 0.0000 0.1111
Si ×2 at 0.0305 0.5000 0.8866
Si ×2 at 0.8552 0.0000 0.2157
Volume 134.2 Å³ per formula unit, formation energy 0.141 eV/atom

Mg2Si
Space group P2_1 (No. 4), 12 atoms in the conventional cell
Cell: a = 5.954 Å, b = 5.976 Å, c = 7.598 Å, β = 112.85 °
Mg ×2 at 0.1782 0.1699 0.3552
Mg ×2 at 0.4211 0.7055 0.9337
Mg ×2 at 0.2505 0.6741 0.5036
Mg ×2 at 0.0174 0.5966 0.0824
Si ×2 at 0.7914 0.8256 0.2805
Si ×2 at 0.4984 0.0277 0.7062
Volume 62.3 Å³ per formula unit, formation energy 0.026 eV/atom

Mg2Si3
Space group Cm (No. 8), 40 atoms in the conventional cell
Cell: a = 9.918 Å, b = 4.046 Å, c = 17.822 Å, β = 102.42 °
Mg ×2 at 0.4334 0.5000 0.1973
Mg ×2 at 0.4676 0.0000 0.8017
Mg ×2 at 0.1854 0.0000 0.0941
Mg ×2 at 0.7125 0.5000 0.9030
Mg ×2 at 0.6377 0.5000 0.6987
Mg ×2 at 0.2689 0.0000 0.2986
Mg ×2 at 0.6828 0.0000 0.5514
Mg ×2 at 0.5223 0.5000 0.4045
Si ×2 at 0.3250 0.5000 0.0235
Si ×2 at 0.9356 0.0000 0.9156
Si ×2 at 0.4630 0.0000 0.0826
Si ×2 at 0.5751 0.0000 0.9753
Si ×2 at 0.3510 0.5000 0.6941
Si ×2 at 0.5444 0.0000 0.3013
Si ×2 at 0.4127 0.0000 0.6241
Si ×2 at 0.3544 0.0000 0.4783
Si ×2 at 0.4899 0.5000 0.5515
Si ×2 at 0.2391 0.5000 0.4078
Si ×2 at 0.1531 0.5000 0.1932
Si ×2 at 0.7457 0.0000 0.8032
Volume 87.3 Å³ per formula unit, formation energy 0.116 eV/atom

Mg9Si5
Space group P1 (No. 1), 28 atoms in the conventional cell
Cell: a = 7.052 Å, b = 7.145 Å, c = 13.208 Å, α = 90.46 °, β = 104.43 °, γ = 119.55 °
Mg ×1 at 0.0590 0.4429 0.6312
Mg ×1 at 0.7852 0.5733 0.4579
Mg ×1 at 0.5768 0.6977 0.6234
Mg ×1 at 0.2058 0.2348 0.4721
Mg ×1 at 0.3011 0.9423 0.6218
Mg ×1 at 0.6266 0.0397 0.4704
Mg ×1 at 0.0750 0.2131 0.1197
Mg ×1 at 0.2491 0.5313 0.9418
Mg ×1 at 0.6117 0.4594 0.0812
Mg ×1 at 0.7830 0.8055 0.9474
Mg ×1 at 0.6137 0.8526 0.1418
Mg ×1 at 0.5435 0.0639 0.9502
Mg ×1 at 0.8457 0.2988 0.2841
Mg ×1 at 0.0237 0.7605 0.7911
Mg ×1 at 0.3863 0.5634 0.3075
Mg ×1 at 0.4240 0.3494 0.7846
Mg ×1 at 0.1009 0.6560 0.1283
Mg ×1 at 0.8042 0.1501 0.7804
Si ×1 at 0.0941 0.8278 0.3164
Si ×1 at 0.8116 0.9052 0.3437
Si ×1 at 0.9915 0.0425 0.6423
Si ×1 at 0.1929 0.1264 0.9450
Si ×1 at 0.4152 0.1909 0.3048
Si ×1 at 0.4183 0.7515 0.7863
Si ×1 at 0.3858 0.0704 0.1242
Si ×1 at 0.8384 0.4629 0.9282
Si ×1 at 0.6324 0.3518 0.6166
Si ×1 at 0.2046 0.6358 0.4574
Volume 276.9 Å³ per formula unit, formation energy −0.024 eV/atom

MgSi2
Space group P1 (No. 1), 12 atoms in the conventional cell
Cell: a = 3.695 Å, b = 5.766 Å, c = 11.007 Å, α = 87.74 °, β = 82.18 °, γ = 72.48 °
Mg ×1 at 0.2829 0.0696 0.8649
Mg ×1 at 0.7097 0.9357 0.1338
Mg ×1 at 0.0079 0.2383 0.3568
Mg ×1 at 0.0126 0.7772 0.6714
Si ×1 at 0.4704 0.4267 0.1970
Si ×1 at 0.5999 0.4653 0.8185
Si ×1 at 0.7294 0.4025 0.5969
Si ×1 at 0.1804 0.7653 0.3248
Si ×1 at 0.9590 0.6752 0.9137
Si ×1 at 0.0540 0.3625 0.0690
Si ×1 at 0.6248 0.7582 0.4609
Si ×1 at 0.3692 0.1233 0.5922
Volume 55.4 Å³ per formula unit, formation energy 0.128 eV/atom

Mg3Si4
Space group P1 (No. 1), 14 atoms in the conventional cell
Cell: a = 5.502 Å, b = 7.431 Å, c = 7.656 Å, α = 111.91 °, β = 102.70 °, γ = 102.50 °
Mg ×1 at 0.7576 0.4438 0.7838
Mg ×1 at 0.3554 0.7308 0.8888
Mg ×1 at 0.0424 0.7182 0.4747
Mg ×1 at 0.9498 0.8858 0.1524
Mg ×1 at 0.4677 0.4905 0.4221
Mg ×1 at 0.1502 0.1826 0.8441
Si ×1 at 0.8341 0.8109 0.7671
Si ×1 at 0.1347 0.5464 0.1362
Si ×1 at 0.1210 0.3356 0.5693
Si ×1 at 0.3761 0.1020 0.4722
Si ×1 at 0.5507 0.0060 0.7326
Si ×1 at 0.7243 0.2774 0.0666
Si ×1 at 0.5728 0.5627 0.1245
Si ×1 at 0.7033 0.1540 0.3121
Volume 133.7 Å³ per formula unit, formation energy 0.102 eV/atom